CuCr2O4 polymorphs (calculated, from a machine-learned potential, ±5 kJ/mol)

a) I4_1/amd, 70.0 Å³ per formula unit, energy above the lowest 0.0 kJ/mol; a = 6.032 Å, c = 7.702 Å; origin choice 2
   Cr (0.750, 0.250, 0.750): 6 O at 1.98 Å
   Cu (0.500, 0.250, 0.125): 4 O at 1.96 Å
   O (0.787, 0.250, 0.005): 1 Cu at 1.96 Å, 3 Cr at 1.98 Å

b) Fd-3m, 71.2 Å³ per formula unit, energy above the lowest 9.5 kJ/mol; a = 8.288 Å; origin choice 2
   Cr (0.000, 0.000, 0.500): 6 O at 1.98 Å
   Cu (0.625, 0.625, 0.125): 4 O at 1.97 Å
   O (0.488, 0.762, 0.988): 1 Cu at 1.97 Å, 3 Cr at 1.98 Å


CuCr2S4 polymorphs

a) P2/c, 118.5 Å³ per formula unit, energy above the lowest 68.8 kJ/mol; a = 6.941 Å, b = 5.887 Å, c = 12.116 Å, β = 106.7 °
   Cr: 6 S at 2.36–2.43 Å
   Cu: 4 S at 2.31 Å
   S: 1 Cu at 2.31 Å, 3 Cr at 2.36–2.43 Å
b) P2_1/c, 117.2 Å³ per formula unit, energy above the lowest 62.6 kJ/mol; a = 3.495 Å, b = 12.280 Å, c = 10.938 Å, β = 93.3 °
   Cr: 6 S at 2.33–2.47 Å
   Cu: 4 S at 2.24–2.42 Å
   S: 3 Cr at 2.33–2.47 Å, 1 Cu at 2.24–2.42 Å
c) Pnma, 115.5 Å³ per formula unit, energy above the lowest 61.8 kJ/mol; a = 11.908 Å, b = 6.872 Å, c = 5.646 Å
   Cr: 6 S at 2.33–2.44 Å
   Cu: 4 S at 2.19–2.26 Å
   S: 1 Cu at 2.19–2.26 Å, 3 Cr at 2.33–2.44 Å
d) P-1, 114.3 Å³ per formula unit, energy above the lowest 82.5 kJ/mol; a = 6.012 Å, b = 6.890 Å, c = 11.203 Å, α = 98.1 °, β = 95.8 °, γ = 90.0 °
   Cr: 6 S at 2.26–2.50 Å
   Cu: 4 to 6 S at 2.23–2.74 Å
   S: 2 to 4 Cr at 2.26–2.50 Å, 1 to 2 Cu at 2.23–2.74 Å
e) P-1, 114.0 Å³ per formula unit, energy above the lowest 46.3 kJ/mol; a = 3.466 Å, b = 5.861 Å, c = 6.455 Å, α = 63.2 °, β = 77.5 °, γ = 87.9 °
   Cr: 6 S at 2.35–2.44 Å
   Cu: 6 S at 2.34–2.69 Å
   S: 1 to 2 Cu at 2.34–2.69 Å, 3 Cr at 2.35–2.44 Å
f) P2/m, 113.7 Å³ per formula unit, energy above the lowest 59.3 kJ/mol; a = 5.645 Å, b = 3.450 Å, c = 5.842 Å, β = 92.7 °
   Cr: 6 S at 2.37–2.40 Å
   Cu: 6 S at 2.37–2.51 Å
   S: 1 to 2 Cu at 2.37–2.51 Å, 3 Cr at 2.37–2.40 Å
g) P2_1/c, 117.8 Å³ per formula unit, energy above the lowest 56.1 kJ/mol; a = 3.503 Å, b = 11.834 Å, c = 11.779 Å, β = 105.2 °
   Cr: 6 S at 2.34–2.47 Å
   Cu: 4 S at 2.24–2.37 Å
   S: 0 to 2 Cu at 2.24–2.37 Å, 2 to 4 Cr at 2.34–2.47 Å
h) Fd-3m, 117.2 Å³ per formula unit, energy above the lowest 0.0 kJ/mol; a = 9.787 Å
   Cr: 6 S at 2.38 Å
   Cu: 4 S at 2.25 Å
   S: 1 Cu at 2.25 Å, 3 Cr at 2.38 Å


CuCrHfS4 polymorphs

1) P2, 127.8 Å³ per formula unit, relative energy 45.0 kJ/mol; a = 5.974 Å, b = 7.124 Å, c = 6.050 Å, β = 97.0 °
   Hf: 6 S at 2.48–2.58 Å
   Cr: 6 S at 2.42–2.45 Å
   Cu: 4 S at 2.36–2.42 Å
   S: 1 Cu at 2.36–2.42 Å, 1 to 2 Cr at 2.42–2.45 Å, 1 to 2 Hf at 2.48–2.58 Å
2) Imma, 129.6 Å³ per formula unit, relative energy 0.0 kJ/mol; a = 7.144 Å, b = 7.218 Å, c = 10.057 Å
   Hf: 6 S at 2.52 Å
   Cr: 6 S at 2.43 Å
   Cu: 4 S at 2.29 Å
   S: 1 Cu at 2.29 Å, 1 to 2 Cr at 2.43 Å, 1 to 2 Hf at 2.52 Å
3) P1, 133.7 Å³ per formula unit, relative energy 97.7 kJ/mol; a = 3.598 Å, b = 11.197 Å, c = 13.286 Å, α = 88.0 °, β = 89.9 °, γ = 89.8 °
   Hf: 6 S at 2.46–2.73 Å
   Cr: 6 S at 2.37–2.70 Å
   Cu: 3 to 4 S at 2.20–2.89 Å
   S: 0 to 3 Hf at 2.46–2.73 Å, 0 to 3 Cu at 2.20–2.89 Å, 0 to 3 Cr at 2.37–2.70 Å


CuCrSe2 polymorphs (±3 kJ/mol)

a) R3m, 74.2 Å³ per formula unit, relative energy 84.5 kJ/mol
   Cr: 6 Se at 2.51–2.62 Å
   Cu: 4 Se at 2.31–2.49 Å
   Se: 3 Cu at 2.49 Å, 3 Cr at 2.62 Å
   Se: 1 Cu at 2.31 Å, 3 Cr at 2.51 Å

b) R3m, 75.0 Å³ per formula unit, relative energy 0.0 kJ/mol
   Cr: 6 Se at 2.50–2.59 Å
   Cu: 4 Se at 2.32–2.48 Å
   Se: 1 Cu at 2.32 Å, 3 Cr at 2.50 Å
   Se: 3 Cu at 2.48 Å, 3 Cr at 2.59 Å